## Relaxed crystal structures (calculated, ±0.04 eV per atom)

### LiPr2Ta2Cl2O7
Space group Cm (No. 8), 28 atoms in the conventional cell
Cell: a = 15.725 Å, b = 3.972 Å, c = 6.777 Å, β = 111.09 °
Li ×2 at 0.1289 0.0000 0.4491; neighbours 2 O at 1.91 Å, 2 Cl at 2.23 Å
Pr ×2 at 0.1925 0.5000 0.1214; neighbours 6 O at 2.32–2.67 Å, 4 Cl at 2.96–3.80 Å
Pr ×2 at 0.3253 0.0000 0.8367; neighbours 6 O at 2.40–2.55 Å, 3 Cl at 2.90–3.00 Å
Ta ×2 at 0.0417 0.0000 0.7843; neighbours 6 O at 1.91–2.31 Å
Ta ×2 at 0.4610 0.5000 0.1718; neighbours 6 O at 1.99–2.17 Å
Cl ×2 at 0.3170 0.0000 0.4029; neighbours 3 Pr at 2.90–2.96 Å
Cl ×2 at 0.1924 0.5000 0.5602; neighbours 2 Li at 2.23 Å, 4 Pr at 2.97–3.80 Å
O ×2 at 0.0505 0.5000 0.8136; neighbours 2 Ta at 2.00 Å, 1 Pr at 2.45 Å
O ×2 at 0.4545 0.0000 0.1610; neighbours 2 Ta at 1.99 Å, 1 Pr at 2.40 Å
O ×2 at 0.0836 0.0000 0.1473; neighbours 1 Li at 1.91 Å, 2 Ta at 1.99–2.31 Å, 2 Pr at 2.67 Å
O ×2 at 0.0143 0.0000 0.4858; neighbours 1 Li at 1.91 Å, 2 Ta at 1.91–1.99 Å
O ×2 at 0.1787 0.0000 0.9011; neighbours 1 Ta at 2.01 Å, 3 Pr at 2.45–2.50 Å
O ×2 at 0.4265 0.5000 0.8318; neighbours 2 Ta at 1.95–2.17 Å, 2 Pr at 2.55 Å
O ×2 at 0.3250 0.5000 0.0460; neighbours 1 Ta at 2.00 Å, 3 Pr at 2.32–2.44 Å
Volume 197.5 Å³ per formula unit, formation energy -42.92 eV per formula unit

---

### LiPr2Ta2Cl2O7
Space group Cm (No. 8), 28 atoms in the conventional cell
Cell: a = 16.663 Å, b = 3.981 Å, c = 6.716 Å, β = 106.85 °
Li ×2 at 0.5660 0.0000 0.9050; neighbours 4 O at 1.95–2.06 Å, 1 Cl at 2.35 Å
Pr ×2 at 0.7149 0.0000 0.3292; neighbours 4 O at 2.27–2.65 Å, 4 Cl at 2.88–3.74 Å
Pr ×2 at 0.8356 0.5000 0.8594; neighbours 5 O at 2.44–2.51 Å, 3 Cl at 2.76–3.00 Å
Ta ×2 at 0.5309 0.5000 0.2174; neighbours 6 O at 1.87–2.15 Å
Ta ×2 at 0.9536 0.0000 0.7016; neighbours 6 O at 1.92–2.27 Å
Cl ×2 at 0.8303 0.5000 0.2670; neighbours 3 Pr at 2.76–2.88 Å
Cl ×2 at 0.7030 0.0000 0.8763; neighbours 1 Li at 2.35 Å, 4 Pr at 2.99–3.74 Å
O ×2 at 0.5489 0.0000 0.1969; neighbours 2 Ta at 2.02 Å, 1 Li at 2.06 Å, 1 Pr at 2.65 Å
O ×2 at 0.9532 0.5000 0.7128; neighbours 1 Li at 1.95 Å, 2 Ta at 1.99 Å, 1 Pr at 2.44 Å
O ×2 at 0.5570 0.5000 0.9219; neighbours 2 Ta at 1.92–2.15 Å, 2 Li at 2.00 Å
O ×2 at 0.9903 0.0000 0.4487; neighbours 2 Ta at 1.87–1.97 Å
O ×2 at 0.6544 0.5000 0.3609; neighbours 1 Ta at 2.00 Å, 2 Pr at 2.27 Å
O ×2 at 0.9188 0.0000 0.0037; neighbours 2 Ta at 2.00–2.27 Å, 2 Pr at 2.46 Å
O ×2 at 0.8262 0.0000 0.6261; neighbours 1 Ta at 2.03 Å, 3 Pr at 2.30–2.51 Å
Volume 213.2 Å³ per formula unit, formation energy -42.41 eV per formula unit

---

### Rb2LiPuCl4O2
Space group C2 (No. 5), 20 atoms in the conventional cell
Cell: a = 11.543 Å, b = 7.421 Å, c = 5.840 Å, β = 93.28 °
Rb ×4 at 0.6504 0.5261 0.7867; neighbours 8 Cl at 3.31–3.62 Å, 1 O at 3.55 Å
Li ×2 at 0.0000 0.5849 0.0000; neighbours 2 O at 1.97 Å, 2 Cl at 2.36 Å
Pu ×2 at 0.0000 0.4957 0.5000; neighbours 2 O at 1.81 Å, 4 Cl at 2.70–2.77 Å
Cl ×4 at 0.8896 0.7645 0.7351; neighbours 1 Li at 2.36 Å, 1 Pu at 2.77 Å, 4 Rb at 3.31–3.62 Å
Cl ×4 at 0.8739 0.2469 0.7154; neighbours 1 Pu at 2.70 Å, 4 Rb at 3.35–3.59 Å
O ×4 at 0.0970 0.4969 0.7558; neighbours 1 Pu at 1.81 Å, 1 Li at 1.97 Å, 1 Rb at 3.55 Å
Volume 249.7 Å³ per formula unit, formation energy -24.02 eV per formula unit

### Rb2LiPuCl4O2
Space group C2/m (No. 12), 20 atoms in the conventional cell
Cell: a = 11.417 Å, b = 7.281 Å, c = 5.899 Å, β = 99.69 °
Rb ×4 at 0.6555 0.5000 0.3068; neighbours 8 Cl at 3.33–3.59 Å, 3 O at 3.37–3.68 Å
Li ×2 at 0.0000 0.5000 0.5000; neighbours 2 O at 2.04 Å, 4 Cl at 2.63 Å
Pu ×2 at 0.0000 0.5000 0.0000; neighbours 2 O at 1.82 Å, 4 Cl at 2.72 Å
Cl ×8 at 0.8881 0.7531 0.2281; neighbours 1 Li at 2.63 Å, 1 Pu at 2.72 Å, 4 Rb at 3.33–3.59 Å
O ×4 at 0.1099 0.5000 0.2616; neighbours 1 Pu at 1.82 Å, 1 Li at 2.04 Å, 3 Rb at 3.37–3.68 Å
Volume 241.7 Å³ per formula unit, formation energy -24.02 eV per formula unit

### Rb2LiPuCl4O2
Space group P1 (No. 1), 10 atoms in the conventional cell
Cell: a = 6.301 Å, b = 6.482 Å, c = 6.754 Å, α = 68.85 °, β = 84.28 °, γ = 75.55 °
Rb ×1 at 0.1223 0.0908 0.2201; neighbours 2 O at 2.94–3.06 Å, 7 Cl at 3.22–4.03 Å
Rb ×1 at 0.8759 0.8806 0.7964; neighbours 2 O at 2.94–3.13 Å, 7 Cl at 3.22–3.86 Å
Li ×1 at 0.5843 0.2886 0.1615; neighbours 1 O at 1.99 Å, 3 Cl at 2.27–2.38 Å
Pu ×1 at 0.4929 0.5015 0.5114; neighbours 2 O at 1.79–1.83 Å, 4 Cl at 2.71–2.82 Å
Cl ×1 at 0.2572 0.5554 0.1686; neighbours 1 Li at 2.35 Å, 1 Pu at 2.74 Å, 3 Rb at 3.22–3.50 Å
Cl ×1 at 0.3398 0.1297 0.7435; neighbours 1 Pu at 2.71 Å, 4 Rb at 3.32–4.03 Å
Cl ×1 at 0.7672 0.4035 0.8479; neighbours 1 Li at 2.27 Å, 1 Pu at 2.78 Å, 3 Rb at 3.22–3.42 Å
Cl ×1 at 0.6628 0.8850 0.2783; neighbours 1 Li at 2.38 Å, 1 Pu at 2.82 Å, 4 Rb at 3.34–3.86 Å
O ×1 at 0.2726 0.6870 0.5970; neighbours 1 Pu at 1.79 Å, 2 Rb at 2.94 Å
O ×1 at 0.7083 0.3186 0.4068; neighbours 1 Pu at 1.83 Å, 1 Li at 1.99 Å, 2 Rb at 3.06–3.13 Å
Volume 249.1 Å³ per formula unit, formation energy -23.92 eV per formula unit